## Relaxed crystal structure (computed, machine-learned potential, ±0.03 eV/atom)

BaSr3Co2Cu2O10
Space group P1 (No. 1), 144 atoms in the conventional cell
Cell: a = 10.883 Å, b = 10.893 Å, c = 17.509 Å, α = 107.95 °, β = 107.65 °, γ = 90.44 °
Ba: neighbours 10 to 11 O at 2.64–3.46 Å
Sr: neighbours 9 to 11 O at 2.41–3.35 Å
Co: neighbours 6 O at 1.79–2.36 Å
Cu: neighbours 3 to 5 O at 1.78–2.25 Å
O: neighbours 0 to 2 Co at 1.79–2.36 Å, 0 to 4 Sr at 2.41–3.35 Å, 0 to 4 Ba at 2.64–3.46 Å, 0 to 2 Cu at 1.78–2.25 Å
Volume 233.7 Å³ per formula unit, formation energy -1.884 eV/atom